## Crystal structure (computed, ±0.03 eV/atom)

### LiFe2P3O12
Space group P-1 (No. 2), 36 atoms in the conventional cell
Cell: a = 8.064 Å, b = 8.081 Å, c = 8.592 Å, α = 118.00 °, β = 90.04 °, γ = 119.71 °
Li ×2 at 0.8342 0.8481 0.0508; neighbours 5 O at 1.91–2.18 Å
Fe ×2 at 0.6511 0.3006 0.9527; neighbours 6 O at 1.80–1.87 Å
Fe ×2 at 0.8580 0.7135 0.5769; neighbours 6 O at 1.94–2.03 Å
P ×2 at 0.7377 0.2061 0.2471; neighbours 4 O at 1.50–1.58 Å
P ×2 at 0.0367 0.7800 0.2452; neighbours 4 O at 1.50–1.59 Å
P ×2 at 0.4669 0.5134 0.2517; neighbours 4 O at 1.49–1.59 Å
O ×2 at 0.7499 0.6326 0.7603; neighbours 1 P at 1.52 Å, 1 Fe at 2.02 Å, 1 Li at 2.11 Å
O ×2 at 0.3804 0.3593 0.5678; neighbours 1 P at 1.49 Å, 1 Fe at 1.94 Å
O ×2 at 0.7838 0.4030 0.4324; neighbours 1 P at 1.50 Å, 1 Fe at 1.94 Å
O ×2 at 0.5015 0.3152 0.7985; neighbours 1 P at 1.54 Å, 1 Fe at 1.87 Å
O ×2 at 0.8723 0.1251 0.2419; neighbours 1 P at 1.51 Å, 1 Li at 1.91 Å, 1 Fe at 2.03 Å
O ×2 at 0.7866 0.2823 0.1045; neighbours 1 P at 1.58 Å, 1 Fe at 1.80 Å
O ×2 at 0.5152 0.0140 0.1846; neighbours 1 P at 1.54 Å, 1 Fe at 1.86 Å
O ×2 at 0.1754 0.6975 0.1892; neighbours 1 P at 1.54 Å, 1 Fe at 1.86 Å
O ×2 at 0.8223 0.6125 0.0935; neighbours 1 P at 1.59 Å, 1 Fe at 1.85 Å, 1 Li at 2.06 Å
O ×2 at 0.9838 0.1982 0.5743; neighbours 1 P at 1.50 Å, 1 Fe at 1.95 Å
O ×2 at 0.8981 0.0117 0.7592; neighbours 1 P at 1.51 Å, 1 Fe at 2.01 Å, 1 Li at 2.11 Å
O ×2 at 0.4784 0.3161 0.0916; neighbours 1 P at 1.59 Å, 1 Fe at 1.85 Å, 1 Li at 2.18 Å
Volume 204.5 Å³ per formula unit, formation energy -2.054 eV/atom